# Relaxed crystal structures (calculated, from a machine-learned potential, ±3 kJ/mol per atom)

MgSnSi2O6
Space group Pbca (No. 61), 80 atoms in the conventional cell
Cell: a = 5.345 Å, b = 19.195 Å, c = 9.033 Å
Mg ×8 at 0.6285 0.1254 0.6508; neighbours 6 O at 2.06–2.17 Å
Si ×8 at 0.5011 0.7353 0.1588; neighbours 4 O at 1.61–1.65 Å
Si ×8 at 0.7029 0.0152 0.3407; neighbours 4 O at 1.60–1.65 Å
Sn ×8 at 0.3720 0.6220 0.4655; neighbours 7 O at 2.22–2.91 Å
O ×8 at 0.9778 0.1955 0.0027; neighbours 1 Si at 1.61 Å, 1 Mg at 2.09 Å, 1 Sn at 2.36 Å
O ×8 at 0.2432 0.4471 0.5032; neighbours 1 Si at 1.60 Å, 1 Mg at 2.06 Å, 1 Sn at 2.46 Å
O ×8 at 0.7071 0.5702 0.8368; neighbours 1 Si at 1.64 Å, 2 Mg at 2.09–2.17 Å, 1 Sn at 2.22 Å
O ×8 at 0.9370 0.4606 0.7331; neighbours 2 Si at 1.64 Å, 2 Sn at 2.82–2.91 Å
O ×8 at 0.9751 0.3205 0.1592; neighbours 1 Si at 1.64 Å, 2 Mg at 2.13–2.17 Å, 1 Sn at 2.22 Å
O ×8 at 0.2608 0.2114 0.2373; neighbours 2 Si at 1.64 Å, 1 Sn at 2.78 Å
Volume 115.9 Å³ per formula unit, formation energy -2692 kJ/mol

Mg14SnSiO16
Space group Cm (No. 8), 64 atoms in the conventional cell
Cell: a = 12.050 Å, b = 12.041 Å, c = 4.394 Å, β = 90.79 °
Mg ×4 at 0.7504 0.7466 0.9963; neighbours 6 O at 1.96–2.22 Å
Mg ×4 at 0.8711 0.8676 0.4918; neighbours 6 O at 2.05–2.36 Å
Mg ×4 at 0.6292 0.6276 0.4854; neighbours 6 O at 2.05–2.23 Å
Mg ×4 at 0.1238 0.6242 0.5031; neighbours 6 O at 2.09–2.24 Å
Mg ×4 at 0.8757 0.3767 0.5056; neighbours 6 O at 2.08–2.23 Å
Mg ×4 at 0.0060 0.7459 0.9999; neighbours 6 O at 2.04–2.23 Å
Mg ×2 at 0.7429 0.5000 0.9963; neighbours 6 O at 2.04–2.20 Å
Mg ×2 at 0.2349 0.5000 0.0032; neighbours 6 O at 2.04–2.39 Å
Si ×2 at 0.9753 0.5000 0.0234; neighbours 3 O at 1.66–1.85 Å
Sn ×2 at 0.4888 0.5000 0.9517; neighbours 6 O at 1.98–2.45 Å
O ×4 at 0.6332 0.3706 0.9923; neighbours 5 Mg at 2.00–2.23 Å, 1 Sn at 2.34 Å
O ×4 at 0.8744 0.6158 0.9978; neighbours 1 Si at 1.85 Å, 5 Mg at 2.11–2.23 Å
O ×4 at 0.8711 0.1440 0.0196; neighbours 5 Mg at 1.96–2.39 Å, 1 Sn at 2.26 Å
O ×4 at 0.1347 0.3634 0.9960; neighbours 5 Mg at 1.98–2.24 Å
O ×4 at 0.0009 0.7469 0.5011; neighbours 6 Mg at 2.09–2.20 Å
O ×2 at 0.7522 0.5000 0.4957; neighbours 6 Mg at 2.10–2.20 Å
O ×2 at 0.2491 0.5000 0.5000; neighbours 6 Mg at 2.13–2.22 Å
O ×2 at 0.5115 0.5000 0.3995; neighbours 2 Sn at 1.98–2.45 Å, 4 Mg at 2.12–2.36 Å
O ×4 at 0.7529 0.7448 0.5013; neighbours 6 Mg at 2.05–2.22 Å
O ×2 at 0.9987 0.5000 0.6517; neighbours 1 Si at 1.66 Å, 4 Mg at 2.19–2.23 Å
Volume 318.7 Å³ per formula unit, formation energy -8466 kJ/mol

Mg6SnSiO8
Space group P1 (No. 1), 16 atoms in the conventional cell
Cell: a = 4.233 Å, b = 4.279 Å, c = 10.312 Å, α = 89.00 °, β = 78.72 °, γ = 88.78 °
Mg ×1 at 0.3529 0.5067 0.9169; neighbours 5 O at 2.01–2.15 Å
Mg ×1 at 0.5351 0.5163 0.5160; neighbours 6 O at 2.05–2.29 Å
Mg ×1 at 0.4343 0.0105 0.7256; neighbours 6 O at 2.09–2.22 Å
Mg ×1 at 0.6640 0.0016 0.2937; neighbours 5 O at 2.12–2.21 Å
Mg ×1 at 0.9459 0.5228 0.7239; neighbours 6 O at 2.11–2.20 Å
Mg ×1 at 0.1525 0.4977 0.3152; neighbours 5 O at 2.06–2.15 Å
Si ×1 at 0.0414 0.9998 0.5040; neighbours 3 O at 1.67–1.85 Å
Sn ×1 at 0.8141 0.0080 0.9914; neighbours 5 O at 2.19–2.24 Å
O ×1 at 0.9145 0.0213 0.7710; neighbours 4 Mg at 2.16–2.19 Å, 1 Sn at 2.23 Å
O ×1 at 0.1534 0.9949 0.3212; neighbours 1 Si at 1.85 Å, 4 Mg at 2.12–2.15 Å
O ×1 at 0.4489 0.5111 0.7186; neighbours 6 Mg at 2.01–2.14 Å
O ×1 at 0.6531 0.5032 0.3126; neighbours 5 Mg at 2.06–2.16 Å
O ×1 at 0.3394 0.0059 0.9325; neighbours 3 Mg at 2.09–2.15 Å, 2 Sn at 2.19–2.21 Å
O ×1 at 0.6406 0.9978 0.5102; neighbours 1 Si at 1.69 Å, 4 Mg at 2.11–2.25 Å
O ×1 at 0.8456 0.5140 0.9328; neighbours 3 Mg at 2.11 Å, 2 Sn at 2.20–2.24 Å
O ×1 at 0.0643 0.3883 0.5144; neighbours 1 Si at 1.67 Å, 4 Mg at 2.06–2.29 Å
Volume 183.1 Å³ per formula unit, formation energy -3842 kJ/mol

Mg3Sn2Si4O14
Space group P-1 (No. 2), 46 atoms in the conventional cell
Cell: a = 7.569 Å, b = 9.257 Å, c = 9.671 Å, α = 62.43 °, β = 71.04 °, γ = 68.43 °
Mg ×2 at 0.2962 0.5307 0.1179; neighbours 5 O at 1.92–2.28 Å
Mg ×2 at 0.9661 0.9428 0.3844; neighbours 5 O at 1.95–2.37 Å
Mg ×2 at 0.6567 0.2618 0.7311; neighbours 5 O at 1.95–2.23 Å
Si ×2 at 0.9943 0.6851 0.7250; neighbours 4 O at 1.58–1.65 Å
Si ×2 at 0.5807 0.1518 0.2079; neighbours 4 O at 1.58–1.67 Å
Si ×2 at 0.2767 0.1462 0.0819; neighbours 4 O at 1.63–1.65 Å
Si ×2 at 0.4317 0.6519 0.6192; neighbours 4 O at 1.59–1.66 Å
Sn ×2 at 0.2288 0.2771 0.7268; neighbours 5 O at 2.03–2.91 Å, 1 Sn at 2.78 Å
Sn ×1 at 0.0000 0.0000 0.0000; neighbours 6 O at 1.95–2.17 Å
Sn ×1 at 0.0000 0.5000 0.5000; neighbours 4 O at 1.99–2.16 Å, 2 Sn at 2.78 Å
O ×2 at 0.4135 0.5058 0.2869; neighbours 1 Si at 1.59 Å, 2 Mg at 1.95–1.99 Å
O ×2 at 0.0851 0.7116 0.3990; neighbours 2 Mg at 1.95–1.98 Å, 1 Sn at 1.99 Å
O ×2 at 0.6141 0.8023 0.1042; neighbours 1 Si at 1.64 Å, 1 Sn at 2.03 Å, 1 Mg at 2.23 Å
O ×2 at 0.9672 0.2431 0.9050; neighbours 2 Sn at 1.95–2.17 Å, 1 Mg at 2.28 Å
O ×2 at 0.1069 0.4243 0.3006; neighbours 1 Si at 1.61 Å, 1 Mg at 1.98 Å, 1 Sn at 2.16 Å
O ×2 at 0.4241 0.8268 0.6331; neighbours 2 Si at 1.63–1.66 Å
O ×2 at 0.5289 0.2943 0.5700; neighbours 1 Si at 1.61 Å, 1 Mg at 1.95 Å, 1 Sn at 2.30 Å
O ×2 at 0.7832 0.9961 0.2079; neighbours 1 Si at 1.67 Å, 2 Sn at 2.14–2.34 Å, 1 Mg at 2.31 Å
O ×2 at 0.7746 0.4015 0.2858; neighbours 2 Si at 1.63–1.66 Å, 1 Sn at 2.91 Å
O ×2 at 0.8815 0.6825 0.9034; neighbours 2 Si at 1.63–1.65 Å
O ×2 at 0.8147 0.0138 0.8616; neighbours 1 Si at 1.65 Å, 2 Mg at 2.14–2.37 Å, 1 Sn at 2.17 Å
O ×2 at 0.5789 0.9255 0.7938; neighbours 2 Si at 1.62 Å
O ×2 at 0.4425 0.6681 0.9327; neighbours 1 Si at 1.58 Å, 2 Mg at 1.92–2.25 Å
O ×2 at 0.9569 0.8789 0.6130; neighbours 1 Si at 1.58 Å, 2 Mg at 1.96–1.99 Å
Volume 274.3 Å³ per formula unit, formation energy -6068 kJ/mol

Mg14SnSiO16
Space group P1 (No. 1), 32 atoms in the conventional cell
Cell: a = 4.334 Å, b = 8.496 Å, c = 8.604 Å, α = 90.40 °, β = 90.27 °, γ = 90.30 °
Mg ×1 at 0.0073 0.4995 0.0059; neighbours 6 O at 1.97–2.18 Å
Mg ×1 at 0.9998 0.4964 0.5005; neighbours 6 O at 1.97–2.17 Å
Mg ×1 at 0.4662 0.0014 0.7419; neighbours 6 O at 1.97–2.48 Å
Mg ×1 at 0.5383 0.9998 0.2653; neighbours 6 O at 2.06–2.36 Å
Mg ×1 at 0.4944 0.4992 0.7530; neighbours 6 O at 2.11–2.17 Å
Mg ×1 at 0.5094 0.4993 0.2555; neighbours 6 O at 2.10–2.17 Å
Mg ×1 at 0.5163 0.7414 0.0090; neighbours 6 O at 2.06–2.22 Å
Mg ×1 at 0.4992 0.7471 0.5020; neighbours 6 O at 2.10–2.29 Å
Mg ×1 at 0.5119 0.2551 0.0052; neighbours 6 O at 2.08–2.21 Å
Mg ×1 at 0.4921 0.2534 0.5000; neighbours 6 O at 2.05–2.20 Å
Mg ×1 at 0.9933 0.7412 0.7412; neighbours 6 O at 2.03–2.42 Å
Mg ×1 at 0.0135 0.7496 0.2634; neighbours 6 O at 2.09–2.20 Å
Mg ×1 at 0.9883 0.2571 0.7542; neighbours 6 O at 2.05–2.19 Å
Mg ×1 at 0.0117 0.2512 0.2454; neighbours 6 O at 2.08–2.20 Å
Si ×1 at 0.9711 0.0288 0.4960; neighbours 3 O at 1.67–1.90 Å
Sn ×1 at 0.0455 0.9907 0.9828; neighbours 6 O at 2.00–2.63 Å
O ×1 at 0.0049 0.7315 0.0113; neighbours 5 Mg at 1.97–2.33 Å, 1 Sn at 2.22 Å
O ×1 at 0.0042 0.7282 0.5053; neighbours 5 Mg at 1.97–2.20 Å
O ×1 at 0.0019 0.2646 0.0024; neighbours 5 Mg at 2.00–2.21 Å, 1 Sn at 2.34 Å
O ×1 at 0.9997 0.2526 0.5012; neighbours 1 Si at 1.90 Å, 5 Mg at 2.07–2.20 Å
O ×1 at 0.4957 0.7512 0.7521; neighbours 6 Mg at 2.13–2.21 Å
O ×1 at 0.5149 0.7474 0.2585; neighbours 6 Mg at 2.10–2.17 Å
O ×1 at 0.4840 0.2509 0.7541; neighbours 6 Mg at 2.11–2.19 Å
O ×1 at 0.5125 0.2526 0.2535; neighbours 6 Mg at 2.10–2.17 Å
O ×1 at 0.5805 0.9981 0.0185; neighbours 2 Sn at 2.04–2.34 Å, 4 Mg at 2.13–2.43 Å
O ×1 at 0.3545 0.0062 0.5050; neighbours 1 Si at 1.68 Å, 4 Mg at 2.09–2.29 Å
O ×1 at 0.5047 0.4994 0.0035; neighbours 6 Mg at 2.06–2.18 Å
O ×1 at 0.5012 0.4943 0.5048; neighbours 6 Mg at 2.05–2.17 Å
O ×1 at 0.9055 0.0162 0.6863; neighbours 1 Si at 1.67 Å, 4 Mg at 1.97–2.48 Å, 1 Sn at 2.63 Å
O ×1 at 0.0729 0.0014 0.2142; neighbours 1 Sn at 2.00 Å, 4 Mg at 2.06–2.36 Å
O ×1 at 0.9947 0.4980 0.7529; neighbours 6 Mg at 2.05–2.18 Å
O ×1 at 0.0098 0.4961 0.2552; neighbours 6 Mg at 2.08–2.17 Å
Volume 316.7 Å³ per formula unit, formation energy -8536 kJ/mol

MgSnSi4O10
Space group P4/ncc (No. 130), 64 atoms in the conventional cell, origin choice 2
Cell: a = 7.424 Å, c = 14.670 Å
Mg ×4 at 0.2500 0.7500 0.5000; neighbours 4 O at 2.05 Å
Si ×16 at 0.8951 0.4897 0.6458; neighbours 4 O at 1.60 Å
Sn ×4 at 0.2500 0.2500 0.6218; neighbours 4 O at 2.32 Å
O ×16 at 0.9649 0.3404 0.5751; neighbours 1 Si at 1.60 Å, 1 Mg at 2.05 Å, 1 Sn at 2.32 Å
O ×16 at 0.0092 0.3183 0.3706; neighbours 2 Si at 1.61 Å
O ×8 at 0.4309 0.9309 0.2500; neighbours 2 Si at 1.61 Å
Volume 202.1 Å³ per formula unit, formation energy -4446 kJ/mol
Same arrangement of atoms: ZnSnSi4O10

Mg6SnSiO8
Space group P1 (No. 1), 16 atoms in the conventional cell
Cell: a = 4.118 Å, b = 4.161 Å, c = 10.421 Å, α = 90.11 °, β = 100.26 °, γ = 91.03 °
Mg ×1 at 0.0170 0.0110 0.4952; neighbours 6 O at 2.06–2.10 Å
Mg ×1 at 0.5270 0.5112 0.5123; neighbours 5 O at 1.98–2.10 Å
Mg ×1 at 0.9305 0.5101 0.2862; neighbours 5 O at 2.01–2.15 Å
Mg ×1 at 0.1296 0.5092 0.7375; neighbours 5 O at 2.08–2.13 Å
Mg ×1 at 0.4188 0.0023 0.2826; neighbours 6 O at 2.01–2.18 Å
Mg ×1 at 0.6085 0.0156 0.7010; neighbours 5 O at 2.05–2.18 Å
Si ×1 at 0.4386 0.4226 0.0751; neighbours 3 O at 1.65–1.77 Å
Sn ×1 at 0.8510 0.8704 0.9796; neighbours 3 O at 2.10–2.77 Å
O ×1 at 0.9226 0.0096 0.2904; neighbours 5 Mg at 2.06–2.10 Å
O ×1 at 0.1091 0.0120 0.6987; neighbours 5 Mg at 2.05–2.13 Å
O ×1 at 0.4009 0.5141 0.2378; neighbours 1 Si at 1.77 Å, 4 Mg at 2.08–2.18 Å
O ×1 at 0.6131 0.5134 0.7051; neighbours 5 Mg at 1.98–2.09 Å
O ×1 at 0.1922 0.5297 0.9404; neighbours 1 Si at 1.65 Å, 1 Mg at 2.09 Å, 1 Sn at 2.10 Å
O ×1 at 0.0131 0.5109 0.4818; neighbours 5 Mg at 2.01–2.09 Å
O ×1 at 0.3138 0.0471 0.0880; neighbours 1 Si at 1.65 Å, 1 Mg at 2.01 Å, 2 Sn at 2.15–2.77 Å
O ×1 at 0.5141 0.0106 0.4884; neighbours 6 Mg at 2.06–2.18 Å
Volume 175.7 Å³ per formula unit, formation energy -4059 kJ/mol

Sr2MgSi2O7
Space group P-42_1m (No. 113), 24 atoms in the conventional cell
Cell: a = 7.981 Å, c = 5.141 Å
Sr ×4 at 0.1654 0.6654 0.5074; neighbours 8 O at 2.54–2.77 Å
Mg ×2 at 0.5000 0.5000 0.0000; neighbours 4 O at 1.93 Å
Si ×4 at 0.3613 0.8613 0.9436; neighbours 4 O at 1.60–1.66 Å
O ×8 at 0.1898 0.9208 0.8012; neighbours 1 Si at 1.62 Å, 1 Mg at 1.93 Å, 2 Sr at 2.54–2.77 Å
O ×4 at 0.3603 0.8603 0.2548; neighbours 1 Si at 1.60 Å, 3 Sr at 2.56–2.73 Å
O ×2 at 0.0000 0.5000 0.1645; neighbours 2 Si at 1.66 Å, 2 Sr at 2.57 Å
Volume 163.7 Å³ per formula unit, formation energy -3927 kJ/mol
Same arrangement of atoms: Be2Tm2GeO7, Ba2CuSi2O7, Ba2ZnGe2O7, Be2Er2GeO7

* * *

# Relaxed crystal structure (±0.7 kcal/mol per atom)

Sr3MgSi2O8
Space group C2/c (No. 15), 56 atoms in the conventional cell
Cell: a = 9.393 Å, b = 5.435 Å, c = 13.817 Å, β = 90.79 °
Sr ×4 at 0.5000 0.5557 0.2500; neighbours 10 O at 2.54–3.16 Å
Sr ×8 at 0.6731 0.9824 0.5872; neighbours 10 O at 2.37–3.30 Å
Mg ×4 at 0.5000 0.5000 0.5000; neighbours 6 O at 2.05–2.15 Å
Si ×8 at 0.6603 0.0119 0.3649; neighbours 4 O at 1.60–1.65 Å
O ×8 at 0.5762 0.7922 0.4232; neighbours 1 Si at 1.65 Å, 1 Mg at 2.05 Å, 4 Sr at 2.64–2.80 Å
O ×8 at 0.1840 0.0320 0.0810; neighbours 1 Si at 1.64 Å, 1 Mg at 2.05 Å, 4 Sr at 2.64–2.93 Å
O ×8 at 0.6725 0.9257 0.2547; neighbours 1 Si at 1.60 Å, 3 Sr at 2.37–3.16 Å
O ×8 at 0.4251 0.7327 0.6140; neighbours 1 Si at 1.63 Å, 1 Mg at 2.15 Å, 4 Sr at 2.54–3.30 Å
Volume 176.3 Å³ per formula unit, formation energy -1097 kcal/mol